## Relaxed crystal structures (calculated, ±0.07 eV/atom)

### CuLa7SmMn7O24
Space group P1 (No. 1), 40 atoms in the conventional cell
Cell: a = 7.692 Å, b = 7.789 Å, c = 7.922 Å, α = 90.49 °, β = 90.87 °, γ = 90.03 °
La ×1 at 0.2324 0.7529 0.7790
La ×1 at 0.2265 0.7535 0.2646
La ×1 at 0.7267 0.7513 0.7659
La ×1 at 0.7350 0.7502 0.2703
La ×1 at 0.2670 0.2483 0.2312
La ×1 at 0.7785 0.2465 0.7376
La ×1 at 0.7677 0.2477 0.2247
Sm ×1 at 0.2700 0.2500 0.7179
Mn ×1 at 0.0028 0.0011 0.5016
Mn ×1 at 0.4976 0.0020 0.9986
Mn ×1 at 0.5011 0.0011 0.5007
Mn ×1 at 0.9994 0.4992 0.9995
Mn ×1 at 0.0021 0.4989 0.5015
Mn ×1 at 0.4966 0.4987 0.9977
Mn ×1 at 0.5004 0.4991 0.5000
Cu ×1 at 0.9996 1.0000 0.9991
O ×1 at 0.9674 0.7396 0.9610
O ×1 at 0.0453 0.7389 0.5356
O ×1 at 0.5404 0.7367 0.0268
O ×1 at 0.4746 0.7585 0.4564
O ×1 at 0.0255 0.2596 0.0398
O ×1 at 0.9569 0.2607 0.4659
O ×1 at 0.4465 0.2629 0.9627
O ×1 at 0.5264 0.2422 0.5486
O ×1 at 0.2490 0.9622 0.0405
O ×1 at 0.2555 0.0403 0.4625
O ×1 at 0.7485 0.0354 0.9610
O ×1 at 0.7480 0.9650 0.5412
O ×1 at 0.2466 0.5422 0.0352
O ×1 at 0.2447 0.4556 0.4646
O ×1 at 0.7500 0.4587 0.9677
O ×1 at 0.7582 0.5382 0.5397
O ×1 at 0.0463 0.0463 0.7319
O ×1 at 0.9643 0.9615 0.2700
O ×1 at 0.4599 0.9648 0.7629
O ×1 at 0.5358 0.0394 0.2353
O ×1 at 0.0429 0.4530 0.7367
O ×1 at 0.9670 0.5402 0.2654
O ×1 at 0.4639 0.5380 0.7353
O ×1 at 0.5331 0.4595 0.2632
Volume 474.5 Å³ per formula unit, formation energy −2.920 eV/atom

---

### Ca2B11O22
Space group P1 (No. 1), 35 atoms in the conventional cell
Cell: a = 6.477 Å, b = 6.498 Å, c = 9.948 Å, α = 99.07 °, β = 93.63 °, γ = 118.86 °
Ca ×1 at 0.0089 0.9933 0.0104
Ca ×1 at 0.4444 0.9097 0.7835
B ×1 at 0.1229 0.5928 0.0244
B ×1 at 0.5503 0.4988 0.7627
B ×1 at 0.7215 0.3485 0.0749
B ×1 at 0.1242 0.2219 0.7198
B ×1 at 0.9300 0.7885 0.7052
B ×1 at 0.5348 0.9267 0.0862
B ×1 at 0.8482 0.3893 0.7289
B ×1 at 0.4404 0.5065 0.0573
B ×1 at 0.6920 0.2431 0.2923
B ×1 at 0.9876 0.9601 0.5045
B ×1 at 0.3666 0.6001 0.4217
O ×1 at 0.1249 0.0249 0.7753
O ×1 at 0.7199 0.7362 0.7768
O ×1 at 0.6944 0.1102 0.0167
O ×1 at 0.0091 0.6184 0.7255
O ×1 at 0.6077 0.3202 0.7316
O ×1 at 0.9002 0.2161 0.7427
O ×1 at 0.4832 0.3221 0.0426
O ×1 at 0.2854 0.8190 0.0092
O ×1 at 0.8927 0.5369 0.0109
O ×1 at 0.3306 0.4542 0.7845
O ×1 at 0.6063 0.7413 0.0694
O ×1 at 0.1974 0.4352 0.0501
O ×1 at 0.8044 0.4175 0.2221
O ×1 at 0.1331 0.1845 0.5705
O ×1 at 0.5389 0.0097 0.2290
O ×1 at 0.8675 0.7686 0.5583
O ×1 at 0.3485 0.4328 0.3212
O ×1 at 0.9415 0.8997 0.3514
O ×1 at 0.3328 0.6633 0.5533
O ×1 at 0.4490 0.8436 0.4526
O ×1 at 0.7415 0.2955 0.4349
O ×1 at 0.0651 0.0685 0.2879
Volume 357.3 Å³ per formula unit, formation energy −2.388 eV/atom

---

### U4Os7Ge6
Space group Im-3m (No. 229), 34 atoms in the conventional cell
Cell: a = 8.298 Å
U ×8 at 0.7500 0.7500 0.2500
Ge ×12 at 0.5000 0.5000 0.1901
Os ×12 at 0.0000 0.5000 0.2500
Os ×2 at 0.0000 0.0000 0.0000
Volume 285.6 Å³ per formula unit, formation energy −0.457 eV/atom


## Relaxed crystal structure (±0.03 eV/atom)

CuEuLuS3
Space group Cmcm (No. 63), 24 atoms in the conventional cell
Cell: a = 3.868 Å, b = 12.766 Å, c = 9.910 Å
Eu ×4 at 0.5000 0.2492 0.2500
Lu ×4 at 0.0000 0.0000 0.0000
Cu ×4 at 0.0000 0.4713 0.2500
S ×8 at 0.0000 0.3621 0.0628
S ×4 at 0.0000 0.0771 0.2500
Volume 122.3 Å³ per formula unit, formation energy -1.963 eV/atom